## Isostructural Y2E3Si3O12, E = Ti, Mn, Fe and Co, Ia-3d (No. 230) (computed, ±0.7 kcal/mol per atom)

compound,a (Å),E–O distance (Å),formation energy (kcal/mol)
Y2Ti3Si3O12,12.191,2.36,-1433
Y2Mn3Si3O12,12.243,2.37,-1394
Y2Fe3Si3O12,12.143,2.34,-1275
Y2Co3Si3O12,12.085,2.32,-1237